# Reactions of BaS with sulfides of the 3d metals (calculated, ±2 kcal/mol)

element	reaction	energy per formula unit of product (kcal/mol)
Mn	MnS + BaS = BaMnS2	-2
Co	CoS + BaS = BaCoS2	3
Ni	NiS + BaS = BaNiS2	3
Cu	CuS + BaS = BaCuS2	1

---

# Relaxed crystal structures (±0.03 eV/atom)

Na2GeS3
Space group P2_1/c (No. 14), 24 atoms in the conventional cell
Cell: a = 6.809 Å, b = 15.243 Å, c = 5.758 Å, β = 113.27 °
Na ×4 at 0.4506 0.8333 0.9861; neighbours 5 S at 2.80–3.00 Å
Na ×4 at 0.2220 0.4697 0.8340; neighbours 6 S at 2.78–3.02 Å
Ge ×4 at 0.9522 0.3292 0.1441; neighbours 4 S at 2.17–2.26 Å
S ×4 at 0.6149 0.1443 0.5467; neighbours 1 Ge at 2.18 Å, 5 Na at 2.86–3.01 Å
S ×4 at 0.1754 0.0662 0.8261; neighbours 1 Ge at 2.17 Å, 4 Na at 2.80–3.02 Å
S ×4 at 0.0221 0.3080 0.7953; neighbours 2 Ge at 2.24–2.26 Å, 2 Na at 2.78–3.00 Å
Volume 137.3 Å³ per formula unit, formation energy −1.026 eV/atom

AgErS2
Space group P4/mmm (No. 123), 4 atoms in the conventional cell
Cell: a = 3.905 Å, c = 5.348 Å
Er ×1 at 0.5000 0.5000 0.0000; neighbours 6 S at 2.67–2.76 Å
Ag ×1 at 0.0000 0.0000 0.5000; neighbours 6 S at 2.67–2.76 Å
S ×1 at 0.0000 0.0000 0.0000; neighbours 2 Ag at 2.67 Å, 4 Er at 2.76 Å
S ×1 at 0.5000 0.5000 0.5000; neighbours 2 Er at 2.67 Å, 4 Ag at 2.76 Å
Volume 81.5 Å³ per formula unit, formation energy −1.449 eV/atom

---

# Reactions of Tm2S3 with sulfides of the alkali metals (±0.09 eV)

| element | reaction | reaction energy per formula unit formed (eV) | change in volume (%) |
| --- | --- | --- | --- |
| Na | Na2S + Tm2S3 = 2 NaTmS2 | -0.71 | -8.7 |
| Rb | Rb2S + Tm2S3 = 2 RbTmS2 | -0.86 | -11.2 |
| Cs | Cs2S + Tm2S3 = 2 CsTmS2 | -0.80 | -6.9 |

---

# Reactions of Ce2S3 with sulfides of the lanthanides (±5 kcal/mol)

{"element": "Ho", "reaction": "3 Ho2S3 + Ce2S3 → 2 CeHo3S6", "energy per formula unit of product (kcal/mol)": "-4"}
{"element": "Er", "reaction": "3 Er2S3 + Ce2S3 → 2 CeEr3S6", "energy per formula unit of product (kcal/mol)": "-6"}
{"element": "Tm", "reaction": "3 Tm2S3 + Ce2S3 → 2 CeTm3S6", "energy per formula unit of product (kcal/mol)": "-6"}
{"element": "Lu", "reaction": "3 Lu2S3 + Ce2S3 → 2 CeLu3S6", "energy per formula unit of product (kcal/mol)": "-8"}

---

# Reactions of NiS with sulfides of the alkali metals (±0.2 eV)

element  reaction                  reaction energy per formula unit formed (eV)  change in volume (%)
K        K2S + 3 NiS -> K2Ni3S4    -1.21                                         0.8
Rb       Rb2S + 3 NiS -> Rb2Ni3S4  -1.50                                         -0.3
Cs       Cs2S + 3 NiS -> Cs2Ni3S4  -1.72                                         6.9

---

# Relaxed crystal structure (±0.6 kJ/mol per atom)

### S
Space group P2_1 (No. 4), 48 atoms in the conventional cell
Cell: a = 10.613 Å, b = 10.604 Å, c = 10.813 Å, β = 95.77 °
S ×2 at 0.7784 0.6955 0.2251
S ×2 at 0.0417 0.9812 0.4502
S ×2 at 0.3555 0.9143 0.7532
S ×2 at 0.5382 0.8454 0.4387
S ×2 at 0.2652 0.1343 0.2410
S ×2 at 0.1359 0.4177 0.2716
S ×2 at 0.2371 0.8036 0.6358
S ×2 at 0.2427 0.0207 0.8573
S ×2 at 0.1642 0.5482 0.8234
S ×2 at 0.7096 0.9392 0.4457
S ×2 at 0.2423 0.3105 0.1619
S ×2 at 0.2610 0.5268 0.3836
S ×2 at 0.9541 0.6949 0.3254
S ×2 at 0.0730 0.1687 0.4905
S ×2 at 0.0572 0.7715 0.0012
S ×2 at 0.4593 0.6198 0.9418
S ×2 at 0.3534 0.8408 0.1181
S ×2 at 0.5554 0.6343 0.6652
S ×2 at 0.0447 0.5820 0.9586
S ×2 at 0.7848 0.3914 0.5349
S ×2 at 0.3309 0.4756 0.9092
S ×2 at 0.4578 0.6770 0.1236
S ×2 at 0.5747 0.6587 0.4793
S ×2 at 0.1762 0.7915 0.1628
Volume 25.2 Å³ per formula unit, formation energy 0 kJ/mol

---

# Reactions of ZnS with sulfides of the alkali metals (±5 kcal/mol)

element  reaction                  reaction energy per formula unit formed (kcal/mol)  change in volume (%)
Na       Na2S + 3 ZnS -> Na2Zn3S4  10                                                  -1.9
K        K2S + 3 ZnS -> K2Zn3S4    -14                                                 -7.3
Rb       Rb2S + 3 ZnS -> Rb2Zn3S4  -21                                                 -8.7
Cs       Cs2S + 3 ZnS -> Cs2Zn3S4  -25                                                 -3.7

---

# Relaxed crystal structures (±0.03 eV/atom)

Ca3SnS5
Space group R3m (No. 160), 81 atoms in the conventional cell
Cell: a = 8.768 Å, c = 32.444 Å
Ca ×9 at 0.5009 0.0018 0.0104
Ca ×9 at 0.8499 0.6998 0.2185
Ca ×9 at 0.1572 0.3145 0.1026
Sn ×3 at 0.6667 0.3333 0.3258
Sn ×3 at 0.3333 0.6667 0.2216
Sn ×3 at 0.6667 0.3333 0.1019
S ×3 at 0.6667 0.3333 0.1724
S ×3 at 0.3333 0.6667 0.0739
S ×3 at 0.0000 0.0000 0.1465
S ×3 at 0.6667 0.3333 0.2543
S ×3 at 0.0000 0.0000 0.2712
S ×3 at 0.3333 0.6667 0.2966
S ×9 at 0.8058 0.6116 0.0696
S ×9 at 0.1912 0.3824 0.1918
S ×9 at 0.1484 0.2968 0.0114
Volume 240.0 Å³ per formula unit, formation energy -1.623 eV/atom

ZnAl2S4
Space group Pmn2_1 (No. 31), 56 atoms in the conventional cell
Cell: a = 7.273 Å, b = 25.967 Å, c = 6.061 Å
Al ×4 at 0.7502 0.1651 0.3755
Al ×4 at 0.7496 0.6654 0.3760
Al ×4 at 0.7498 0.9154 0.3757
Al ×4 at 0.7496 0.4150 0.3759
Zn ×2 at 0.0000 0.0419 0.3726
Zn ×2 at 0.5000 0.5418 0.3741
Zn ×2 at 0.5000 0.2915 0.3746
Zn ×2 at 0.5000 0.7923 0.3721
S ×4 at 0.7621 0.9160 0.0034
S ×2 at 0.5000 0.0429 0.0076
S ×4 at 0.7379 0.1656 0.0033
S ×2 at 0.0000 0.0398 0.9849
S ×4 at 0.7384 0.4156 0.0036
S ×2 at 0.5000 0.5405 0.9865
S ×2 at 0.0000 0.5430 0.0072
S ×4 at 0.7383 0.6660 0.0037
S ×2 at 0.5000 0.7075 0.5068
S ×2 at 0.0000 0.7099 0.4869
S ×2 at 0.5000 0.2067 0.5081
S ×2 at 0.0000 0.2099 0.4845
Volume 143.1 Å³ per formula unit, formation energy -1.259 eV/atom

---

# Z10S19 in P4_2/n (No. 86): Z = Ce, Pr, Sm and Gd (±3 kJ/mol per atom)

| compound | a (Å) | c (Å) | volume per formula unit (Å³) | energy of formation (kJ/mol) |
| --- | --- | --- | --- | --- |
| Ce10S19 | 8.955 | 16.094 | 645.2 | -6104 |
| Pr10S19 | 8.901 | 15.992 | 633.4 | -5998 |
| Sm10S19 | 8.764 | 15.808 | 607.1 | -5884 |
| Gd10S19 | 8.677 | 15.738 | 592.5 | -5875 |

---

# Reactions of CdS with sulfides of the lanthanides (±30 kJ/mol)

| element | reaction | energy per formula unit of product (kJ/mol) | change in volume (%) |
| --- | --- | --- | --- |
| Dy | 2 Dy2S3 + CdS ⟶ CdDy4S7 | 39 | 1.7 |
| Ho | 2 Ho2S3 + CdS ⟶ CdHo4S7 | 35 | 1.7 |
| Er | 2 Er2S3 + CdS ⟶ CdEr4S7 | 30 | 1.6 |
| Tm | 2 Tm2S3 + CdS ⟶ CdTm4S7 | 33 | -12.2 |